Crystal structures (computed, machine-learned potential, ±0.05 eV per atom)

Ba2NdMoO6
Space group Fm-3m (No. 225), 40 atoms in the conventional cell
Cell: a = 8.494 Å
Ba ×8 at 0.2500 0.2500 0.7500; neighbours 12 O at 3.01 Å
Nd ×4 at 0.5000 0.0000 0.0000; neighbours 6 O at 2.29 Å
Mo ×4 at 0.5000 0.5000 0.0000; neighbours 6 O at 1.96 Å
O ×24 at 0.5000 0.7308 0.0000; neighbours 1 Mo at 1.96 Å, 1 Nd at 2.29 Å, 4 Ba at 3.01 Å
Volume 153.2 Å³ per formula unit, formation energy -30.02 eV per formula unit
Same arrangement of atoms: K2NaYF6, MgPb2ReO6, K2HgSbBr6, K2CuBiF6

ZnCrO3
Space group Pnma (No. 62), 20 atoms in the conventional cell
Cell: a = 5.016 Å, b = 7.425 Å, c = 5.017 Å
Zn ×4 at 0.4674 0.7500 0.9897; neighbours 4 O at 1.99–2.05 Å
Cr ×4 at 0.5000 0.5000 0.5000; neighbours 6 O at 1.85–1.96 Å
O ×4 at 0.9309 0.2500 0.1058; neighbours 2 Cr at 1.96 Å, 2 Zn at 1.99–2.05 Å
O ×8 at 0.1857 0.9413 0.3287; neighbours 2 Cr at 1.85–1.94 Å, 1 Zn at 2.01 Å
Volume 46.7 Å³ per formula unit, formation energy -9.29 eV per formula unit

LaDy
Space group P-6m2 (No. 187), 2 atoms in the conventional cell
Cell: a = 3.656 Å, c = 5.888 Å
La ×1 at 0.3333 0.6667 0.0000; neighbours 6 Dy at 3.62 Å, 6 La at 3.66 Å
Dy ×1 at 0.6667 0.3333 0.5000; neighbours 6 La at 3.62 Å, 6 Dy at 3.66 Å
Volume 68.2 Å³ per formula unit, formation energy 0.09 eV per formula unit
Same arrangement of atoms: YTh, LiPt, CdIn, SnPb

AgZnN
Space group P-6m2 (No. 187), 3 atoms in the conventional cell
Cell: a = 3.434 Å, c = 4.268 Å
Zn ×1 at 0.6667 0.3333 0.5000; neighbours 3 N at 1.98 Å
Ag ×1 at 0.3333 0.6667 0.0000; neighbours 2 N at 2.13 Å
N ×1 at 0.3333 0.6667 0.5000; neighbours 3 Zn at 1.98 Å, 2 Ag at 2.13 Å
Volume 43.6 Å³ per formula unit, formation energy 0.89 eV per formula unit
Same arrangement of atoms: LiPbN

Mg14ZnNbO16
Space group P4/mmm (No. 123), 32 atoms in the conventional cell
Cell: a = 8.449 Å, c = 4.243 Å
Mg ×2 at 0.0000 0.5000 0.0000; neighbours 6 O at 2.01–2.12 Å
Mg ×4 at 0.0000 0.2496 0.5000; neighbours 6 O at 2.11 Å
Mg ×4 at 0.5000 0.2456 0.5000; neighbours 6 O at 2.07–2.15 Å
Mg ×4 at 0.2476 0.2476 0.0000; neighbours 6 O at 2.09–2.13 Å
Nb ×1 at 0.5000 0.5000 0.0000; neighbours 6 O at 2.12–2.22 Å
Zn ×1 at 0.0000 0.0000 0.0000; neighbours 6 O at 2.12 Å
O ×4 at 0.2509 0.0000 0.0000; neighbours 5 Mg at 2.09–2.12 Å, 1 Zn at 2.12 Å
O ×4 at 0.2374 0.5000 0.0000; neighbours 5 Mg at 2.01–2.13 Å, 1 Nb at 2.22 Å
O ×4 at 0.2501 0.2501 0.5000; neighbours 6 Mg at 2.11 Å
O ×1 at 0.0000 0.0000 0.5000; neighbours 4 Mg at 2.11 Å, 2 Zn at 2.12 Å
O ×2 at 0.0000 0.5000 0.5000; neighbours 6 Mg at 2.07–2.12 Å
O ×1 at 0.5000 0.5000 0.5000; neighbours 2 Nb at 2.12 Å, 4 Mg at 2.15 Å
Volume 302.9 Å³ per formula unit, formation energy -91.98 eV per formula unit
Same arrangement of atoms: SrMg14TiO16, SrMg14FeO16, Mg14CdFeO16, Mg14YTiO16

Ag2TeO6
Space group Cc (No. 9), 36 atoms in the conventional cell
Cell: a = 11.336 Å, b = 5.215 Å, c = 8.846 Å, β = 115.90 °
Ag ×4 at 0.6251 0.0249 0.3357; neighbours 6 O at 1.97–2.72 Å
Ag ×4 at 0.8506 0.2596 0.6655; neighbours 5 O at 1.95–2.66 Å
Te ×4 at 0.5894 0.5558 0.5006; neighbours 6 O at 1.88–2.14 Å
O ×4 at 0.7238 0.3530 0.4344; neighbours 2 Ag at 1.98–2.02 Å, 1 Te at 2.14 Å
O ×4 at 0.7151 0.8306 0.5468; neighbours 1 Te at 1.93 Å, 2 Ag at 1.97–2.66 Å
O ×4 at 0.4584 0.3036 0.4163; neighbours 1 Te at 1.88 Å, 2 Ag at 2.04–2.72 Å
O ×4 at 0.5147 0.7546 0.6231; neighbours 1 Te at 1.94 Å, 2 Ag at 2.05–2.09 Å
O ×4 at 0.5052 0.7277 0.2881; neighbours 1 Te at 1.92 Å, 1 Ag at 1.98 Å
O ×4 at 0.6972 0.3598 0.6975; neighbours 1 Te at 1.93 Å, 2 Ag at 1.95–2.66 Å
Volume 117.6 Å³ per formula unit, formation energy -2.74 eV per formula unit